Lowest-energy products of mixtures of solids, 0 K (calculated)

CaI2 + MnI2: no products of lower energy found

EuO + BaO: no products of lower energy found

ErI3 + TaI5: no products of lower energy found

* * *

CaI2 + PdI2: no products of lower energy found
ThCl4 + MoCl6: no products of lower energy found
B2S3 + Bi: no products of lower energy found
HfBr4 + InBr3: no products of lower energy found

* * *

Solid-state reactions, energies at 0 K

3 CaI2 + Ga2O3 -> 3 CaO + 2 GaI3   3.68 ± 0.2 eV
3 BaS + 2 NdCl3 -> 3 BaCl2 + Nd2S3   -2.78 ± 0.3 eV
MgS + ZnBr2 -> MgBr2 + ZnS   -0.59 ± 0.11 eV
2 KI + CaSe -> K2Se + CaI2   2.03 ± 0.18 eV
Mg3N2 + Al2O3 -> 3 MgO + 2 AlN   -3.29 ± 0.3 eV
2 K2O + HfI4 -> 4 KI + HfO2   -12.86 ± 0.18 eV
Ag2O + MgBr2 -> 2 AgBr + MgO   -2.54 ± 0.1 eV
3 CaBr2 + Ga2O3 -> 3 CaO + 2 GaBr3   4.79 ± 0.2 eV
3 Li2S + 2 YBr3 -> 6 LiBr + Y2S3   -2.43 ± 0.4 eV
3 Cs2S + 2 LuF3 -> 6 CsF + Lu2S3   -0.10 ± 0.4 eV

* * *

CdI2 polymorphs (±7 meV/atom)

a) P-3m1, 104.4 Å³ per formula unit, energy above the lowest 0 meV/atom
   Cd: 6 I at 2.97 Å
   I: 3 Cd at 2.97 Å

b) P3m1, 104.7 Å³ per formula unit, energy above the lowest 0 meV/atom
   Cd: 6 I at 2.97 Å
   I: 3 Cd at 2.97 Å

c) P6_3mc, 104.7 Å³ per formula unit, energy above the lowest 0 meV/atom
   Cd: 6 I at 2.97 Å
   I: 3 Cd at 2.97 Å